Lowest-energy products of mixtures of solids, 0 K (computed)

Tb2S3 + PdS: no products of lower energy found
CdF2 + 2 Li = Cd + 2 LiF   -5.54 ± 0.1 eV
2 SmI3 + Be = BeI2 + 2 SmI2   -1.08 ± 0.18 eV
4 IrF3 + 3 Th = 4 Ir + 3 ThF4   -43.20 ± 0.4 eV
Li2Te + W: no products of lower energy found
RbCl + UCl6: no products of lower energy found